Relaxed crystal structure (computed, ±0.03 eV/atom)

### Cs3BiI6
Space group Fm-3m (No. 225), 40 atoms in the conventional cell
Cell: a = 13.036 Å
Cs ×8 at 0.2500 0.2500 0.7500
Cs ×4 at 0.0000 0.0000 0.5000
Bi ×4 at 0.5000 0.5000 0.0000
I ×24 at 0.7323 0.0000 0.5000
Volume 553.8 Å³ per formula unit, formation energy -1.148 eV/atom
Same arrangement of atoms: Eu3WO6, Rb3YF6, Rb3YbF6, K3ScI6